Isostructural Pr3TFeS7, T = Al, Ga and In, P6_3 (No. 173) (calculated, ±0.7 kcal/mol per atom)

{"compound": "Pr3AlFeS7", "a (Å)": "9.962", "c (Å)": "5.942", "T–S distance (Å)": "2.20", "formation energy (kcal/mol)": "-528"}
{"compound": "Pr3GaFeS7", "a (Å)": "9.949", "c (Å)": "5.973", "T–S distance (Å)": "2.22", "formation energy (kcal/mol)": "-501"}
{"compound": "Pr3InFeS7", "a (Å)": "9.892", "c (Å)": "6.260", "T–S distance (Å)": "2.38", "formation energy (kcal/mol)": "-486"}

Isostructural Pr3Si2S8Z, Z = Cl, Br and I, C2/c (No. 15) (±0.03 eV per atom)

compound: Pr3Si2S8Cl, Pr3Si2S8Br, Pr3Si2S8I
a (Å): 15.371, 15.511, 15.766
b (Å): 7.628, 7.688, 7.780
c (Å): 10.897, 10.838, 10.774
β (°): 96.6, 97.3, 97.8
formation energy (eV per formula unit): -25.09, -24.67, -24.09

Isostructural Pr4Q3, Q = As, Sb and Bi, I-43d (No. 220) (±0.05 eV per atom)

compound: Pr4As3, Pr4Sb3, Pr4Bi3
a (Å): 8.942, 9.407, 9.541
Q–Pr distance (Å): 2.96, 3.14, 3.19
energy of formation (eV per formula unit): -10.41, -9.06, -7.61

Isostructural Pr5G3, G = Ge, Sn and Pb, P6_3/mcm (No. 193) (±0.05 eV/atom)

compound  a (Å)  c (Å)  G–Pr distance (Å)  energy of formation (eV/atom)
Pr5Ge3    8.801  6.598  3.02               -0.808
Pr5Sn3    9.275  6.677  3.18               -0.833
Pr5Pb3    9.319  6.705  3.20               -0.747